# Relaxed crystal structures (computed, machine-learned potential, ±0.03 eV/atom)

Li4Mn3V5O16
Space group P1 (No. 1), 28 atoms in the conventional cell
Cell: a = 5.703 Å, b = 5.771 Å, c = 9.411 Å, α = 91.53 °, β = 90.55 °, γ = 117.72 °
Li ×1 at 0.3434 0.6876 0.1030; neighbours 4 O at 1.91–1.95 Å
Li ×1 at 0.9963 0.0066 0.0078; neighbours 4 O at 1.76–1.97 Å
Li ×1 at 0.0056 0.9871 0.5077; neighbours 4 O at 1.76–1.97 Å
Li ×1 at 0.6689 0.3310 0.5999; neighbours 4 O at 1.93–1.97 Å
Mn ×1 at 0.1712 0.3420 0.7879; neighbours 6 O at 1.91–2.24 Å, 1 V at 2.81 Å
Mn ×1 at 0.3471 0.1746 0.2856; neighbours 6 O at 1.91–2.31 Å, 1 Mn at 2.81 Å
Mn ×1 at 0.8331 0.1608 0.2897; neighbours 6 O at 1.88–2.21 Å, 1 Mn at 2.81 Å, 1 V at 2.83 Å
V ×1 at 0.1673 0.8266 0.7819; neighbours 6 O at 1.85–2.09 Å, 1 V at 2.73 Å, 1 Mn at 2.81 Å
V ×1 at 0.3381 0.6539 0.5105; neighbours 6 O at 1.82–2.09 Å
V ×1 at 0.6510 0.8359 0.7871; neighbours 6 O at 1.94–2.01 Å, 1 V at 2.73 Å
V ×1 at 0.8415 0.6538 0.2819; neighbours 6 O at 1.80–2.00 Å, 1 Mn at 2.83 Å
V ×1 at 0.6619 0.3480 0.0096; neighbours 6 O at 1.83–2.10 Å
O ×1 at 0.1627 0.7934 0.4109; neighbours 2 V at 1.82–2.00 Å, 1 Li at 1.94 Å, 1 Mn at 2.31 Å
O ×1 at 0.4698 0.9641 0.6573; neighbours 3 V at 1.95–2.07 Å, 1 Li at 1.97 Å
O ×1 at 0.3158 0.6724 0.8971; neighbours 2 V at 1.85–2.01 Å, 1 Li at 1.94 Å, 1 Mn at 1.95 Å
O ×1 at 0.9996 0.0048 0.6949; neighbours 1 Li at 1.76 Å, 2 V at 1.89–1.98 Å, 1 Mn at 1.91 Å
O ×1 at 0.0060 0.9947 0.1947; neighbours 1 Li at 1.76 Å, 2 Mn at 1.88–1.91 Å, 1 V at 1.95 Å
O ×1 at 0.6670 0.7941 0.3998; neighbours 2 V at 1.90–1.98 Å, 1 Li at 1.97 Å, 1 Mn at 2.17 Å
O ×1 at 0.0395 0.5189 0.6606; neighbours 2 V at 1.91–2.09 Å, 1 Li at 1.94 Å, 1 Mn at 1.95 Å
O ×1 at 0.4946 0.5372 0.6507; neighbours 2 V at 1.89–1.96 Å, 1 Li at 1.93 Å, 1 Mn at 2.13 Å
O ×1 at 0.8235 0.6745 0.8961; neighbours 3 V at 1.94–2.06 Å, 1 Li at 1.97 Å
O ×1 at 0.1676 0.3122 0.4076; neighbours 2 Mn at 1.93–2.00 Å, 1 Li at 1.94 Å, 1 V at 1.97 Å
O ×1 at 0.5344 0.4996 0.1464; neighbours 2 V at 1.87–1.98 Å, 1 Li at 1.91 Å, 1 Mn at 2.16 Å
O ×1 at 0.9715 0.5067 0.1556; neighbours 2 V at 1.80–2.06 Å, 1 Li at 1.95 Å, 1 Mn at 2.21 Å
O ×1 at 0.6735 0.3313 0.3920; neighbours 2 Mn at 1.88–1.91 Å, 1 Li at 1.96 Å, 1 V at 1.98 Å
O ×1 at 0.3216 0.1746 0.9050; neighbours 1 Mn at 1.92 Å, 1 Li at 1.93 Å, 2 V at 1.96–2.09 Å
O ×1 at 0.5288 0.0511 0.1591; neighbours 2 Mn at 1.91–1.95 Å, 1 Li at 1.91 Å, 1 V at 2.10 Å
O ×1 at 0.7984 0.1623 0.9118; neighbours 2 V at 1.83–2.01 Å, 1 Li at 1.97 Å, 1 Mn at 2.24 Å
Volume 274.0 Å³ per formula unit, formation energy -2.358 eV/atom

---

MgMoWS4
Space group R3m (No. 160), 21 atoms in the conventional cell
Cell: a = 3.156 Å, c = 44.215 Å
Mg ×3 at 0.3333 0.6667 0.1544; neighbours 2 S at 2.67–2.75 Å
Mo ×3 at 0.3333 0.6667 0.9172; neighbours 6 S at 2.40 Å
W ×3 at 0.6667 0.3333 0.0565; neighbours 6 S at 2.40 Å
S ×3 at 0.3333 0.6667 0.0922; neighbours 3 W at 2.41 Å, 1 Mg at 2.75 Å
S ×3 at 0.3333 0.6667 0.2149; neighbours 3 Mo at 2.41 Å, 1 Mg at 2.67 Å
S ×3 at 0.6667 0.3333 0.9525; neighbours 3 Mo at 2.40 Å
S ×3 at 0.3333 0.6667 0.0211; neighbours 3 W at 2.40 Å
Volume 127.1 Å³ per formula unit, formation energy -0.779 eV/atom

---

K2C7N4O
Space group P-1 (No. 2), 28 atoms in the conventional cell
Cell: a = 3.955 Å, b = 8.009 Å, c = 14.325 Å, α = 100.21 °, β = 93.90 °, γ = 90.41 °
K ×2 at 0.3006 0.1151 0.6296; neighbours 6 N at 2.75–2.92 Å, 1 O at 2.89 Å
K ×2 at 0.1954 0.9002 0.1228; neighbours 2 O at 2.77–2.81 Å, 5 N at 2.83–2.96 Å
C ×2 at 0.6861 0.5292 0.1794; neighbours 1 N at 1.17 Å, 1 C at 1.40 Å
C ×2 at 0.6550 0.3532 0.1734; neighbours 3 C at 1.40–1.44 Å
C ×2 at 0.1226 0.2235 0.3859; neighbours 1 N at 1.17 Å, 1 C at 1.40 Å
C ×2 at 0.0057 0.6687 0.6744; neighbours 3 C at 1.40–1.44 Å
C ×2 at 0.7903 0.2548 0.2419; neighbours 1 O at 1.27 Å, 2 C at 1.44 Å
C ×2 at 0.1049 0.5013 0.3482; neighbours 1 N at 1.16 Å, 1 C at 1.40 Å
C ×2 at 0.4718 0.2646 0.0922; neighbours 1 N at 1.17 Å, 1 C at 1.40 Å
N ×2 at 0.2950 0.3246 0.8183; neighbours 1 C at 1.17 Å, 3 K at 2.89–2.92 Å
N ×2 at 0.2274 0.1304 0.4345; neighbours 1 C at 1.17 Å, 3 K at 2.80–2.85 Å
N ×2 at 0.3209 0.1884 0.0251; neighbours 1 C at 1.17 Å, 3 K at 2.83–2.96 Å
N ×2 at 0.2024 0.6415 0.3682; neighbours 1 C at 1.16 Å, 2 K at 2.75–2.79 Å
O ×2 at 0.7303 0.0962 0.2273; neighbours 1 C at 1.27 Å, 3 K at 2.77–2.89 Å
Volume 222.7 Å³ per formula unit, formation energy -0.171 eV/atom


# Relaxed crystal structure

### Sb2S2O9
Space group P4_12_12 (No. 92), 52 atoms in the conventional cell
Cell: a = 6.557 Å, c = 16.895 Å
Sb ×8 at 0.3496 0.4812 0.3446; neighbours 4 O at 1.92–2.42 Å
S ×8 at 0.8543 0.5344 0.3032; neighbours 4 O at 1.46–1.49 Å
O ×8 at 0.8021 0.4538 0.5980; neighbours 1 S at 1.47 Å, 1 Sb at 2.42 Å
O ×8 at 0.2090 0.3887 0.7247; neighbours 1 S at 1.48 Å, 1 Sb at 2.15 Å
O ×8 at 0.8296 0.9605 0.9032; neighbours 1 S at 1.49 Å, 1 Sb at 2.11 Å
O ×8 at 0.0046 0.6354 0.7943; neighbours 1 S at 1.46 Å
O ×4 at 0.8578 0.8578 0.5000; neighbours 2 Sb at 1.92 Å
Volume 181.6 Å³ per formula unit, formation energy -1.498 eV/atom